## Relaxed crystal structures (calculated, ±5 kJ/mol per atom)

Hg4HSbO6
Space group P1 (No. 1), 12 atoms in the conventional cell
Cell: a = 5.860 Å, b = 5.975 Å, c = 6.464 Å, α = 70.06 °, β = 64.05 °, γ = 65.28 °
Hg ×1 at 0.5139 0.9641 0.2078
Hg ×1 at 0.0781 0.3231 0.8779
Hg ×1 at 0.5522 0.7247 0.7161
Hg ×1 at 0.7769 0.2186 0.5009
Sb ×1 at 0.2159 0.5376 0.2742
H ×1 at 0.6061 0.1072 0.7592
O ×1 at 0.8621 0.7684 0.4212
O ×1 at 0.4100 0.6509 0.3794
O ×1 at 0.1751 0.2658 0.5577
O ×1 at 0.2156 0.7979 0.9902
O ×1 at 0.5596 0.3088 0.0972
O ×1 at 0.0250 0.3741 0.1899
Volume 181.4 Å³ per formula unit, formation energy -779 kJ/mol

---

HgH2SeO5
Space group P2_1/c (No. 14), 36 atoms in the conventional cell
Cell: a = 7.642 Å, b = 7.703 Å, c = 8.145 Å, β = 119.27 °
Hg ×4 at 0.6969 0.7306 0.7582
H ×4 at 0.9169 0.5682 0.1180
H ×4 at 0.7057 0.4807 0.0252
Se ×4 at 0.7646 0.1150 0.0177
O ×4 at 0.6159 0.5103 0.3397
O ×4 at 0.8459 0.4937 0.7165
O ×4 at 0.9542 0.3064 0.5051
O ×4 at 0.6140 0.2267 0.5093
O ×4 at 0.7724 0.9055 0.5452
Volume 104.6 Å³ per formula unit, formation energy -742 kJ/mol

---

Zn2Hg2H3Se2O10
Space group P2_1/m (No. 11), 76 atoms in the conventional cell
Cell: a = 6.496 Å, b = 14.319 Å, c = 11.132 Å, β = 94.70 °
Zn ×4 at 0.0139 0.8522 0.1642
Zn ×4 at 0.0611 0.6413 0.6443
Hg ×2 at 0.5309 0.7500 0.1761
Hg ×2 at 0.5879 0.7500 0.6327
Hg ×2 at 0.2504 0.7500 0.4117
Hg ×2 at 0.6834 0.7500 0.8935
H ×4 at 0.4261 0.9514 0.7843
H ×4 at 0.2752 0.5093 0.2832
H ×4 at 0.2608 0.0053 0.2188
Se ×4 at 0.7759 0.9300 0.4027
Se ×4 at 0.2073 0.5652 0.9215
O ×2 at 0.8206 0.7500 0.1232
O ×2 at 0.2736 0.7500 0.5953
O ×4 at 0.9740 0.8874 0.3368
O ×4 at 0.0521 0.6248 0.8290
O ×2 at 0.2321 0.7500 0.2285
O ×2 at 0.8918 0.7500 0.6247
O ×4 at 0.5717 0.8670 0.3717
O ×4 at 0.4476 0.5668 0.8705
O ×4 at 0.8399 0.9380 0.5468
O ×4 at 0.2454 0.6170 0.0510
O ×4 at 0.8484 0.9552 0.0688
O ×4 at 0.2752 0.5374 0.6485
Volume 258.0 Å³ per formula unit, formation energy -1565 kJ/mol

---

Ho6H40N8O49
Space group P1 (No. 1), 103 atoms in the conventional cell
Cell: a = 9.931 Å, b = 10.001 Å, c = 11.401 Å, α = 110.21 °, β = 95.64 °, γ = 111.99 °
Ho: neighbours 9 O at 2.29–2.56 Å
H: neighbours 1 O at 0.96–1.00 Å
N: neighbours 3 O at 1.22–1.28 Å
O: neighbours 0 to 6 Ho at 2.29–2.56 Å, 0 to 2 H at 0.96–1.00 Å, 0 to 1 N at 1.22–1.28 Å
Volume 951.0 Å³ per formula unit, formation energy -13376 kJ/mol

---

HoH3O3
Space group P6_3/m (No. 176), 14 atoms in the conventional cell
Cell: a = 6.252 Å, c = 3.515 Å
Ho ×2 at 0.3333 0.6667 0.2500
H ×6 at 0.8616 0.1382 0.2500
O ×6 at 0.6035 0.6883 0.7500
Volume 59.5 Å³ per formula unit, formation energy -1462 kJ/mol

---

HoHO2
Space group P6_3mc (No. 186), 8 atoms in the conventional cell
Cell: a = 3.500 Å, c = 9.574 Å
Ho ×2 at 0.0000 0.0000 0.4972
H ×2 at 0.6667 0.3333 0.7262
O ×2 at 0.6667 0.3333 0.6226
O ×2 at 0.6667 0.3333 0.9039
Volume 50.8 Å³ per formula unit, formation energy -1089 kJ/mol

---

HoHO2
Space group P2_1/m (No. 11), 8 atoms in the conventional cell
Cell: a = 4.277 Å, b = 3.610 Å, c = 5.932 Å, β = 108.90 °
Ho ×2 at 0.8320 0.2500 0.6895
H ×2 at 0.4807 0.2500 0.0788
O ×2 at 0.2667 0.2500 0.5520
O ×2 at 0.2499 0.2500 0.0627
Volume 43.3 Å³ per formula unit, formation energy -1126 kJ/mol

---

HoHO2
Space group Pnma (No. 62), 16 atoms in the conventional cell
Cell: a = 10.864 Å, b = 3.504 Å, c = 5.016 Å
Ho ×4 at 0.8550 0.7500 0.0975
H ×4 at 0.5967 0.7500 0.1408
O ×4 at 0.0663 0.7500 0.1748
O ×4 at 0.3093 0.2500 0.1571
Volume 47.7 Å³ per formula unit, formation energy -1111 kJ/mol

* * *

## Relaxed crystal structures (±0.05 eV/atom)

### HoH5P2O10
Space group P-1 (No. 2), 36 atoms in the conventional cell
Cell: a = 6.383 Å, b = 6.872 Å, c = 9.651 Å, α = 82.68 °, β = 83.70 °, γ = 88.72 °
Ho ×2 at 0.3667 0.2599 0.4584
P ×2 at 0.0781 0.1465 0.7916
P ×2 at 0.8091 0.2343 0.5656
H ×2 at 0.7019 0.4805 0.2658
H ×2 at 0.1279 0.2046 0.2126
H ×2 at 0.9835 0.1846 0.0105
H ×2 at 0.3467 0.2950 0.1486
H ×2 at 0.7468 0.2617 0.2358
O ×2 at 0.2520 0.2707 0.2332
O ×2 at 0.6643 0.4130 0.5585
O ×2 at 0.0113 0.2548 0.4722
O ×2 at 0.0516 0.2586 0.9228
O ×2 at 0.6383 0.3533 0.2675
O ×2 at 0.2557 0.2409 0.6935
O ×2 at 0.6687 0.0695 0.5378
O ×2 at 0.8606 0.1895 0.7248
O ×2 at 0.0906 0.9282 0.8325
O ×2 at 0.4796 0.9151 0.0205
Volume 208.6 Å³ per formula unit, formation energy -2.072 eV/atom

### RbHoHS2O9
Space group P2_1/c (No. 14), 56 atoms in the conventional cell
Cell: a = 10.142 Å, b = 8.295 Å, c = 10.324 Å, β = 118.77 °
Rb ×4 at 0.7787 0.8191 0.2920
Ho ×4 at 0.7495 0.3588 0.4741
H ×4 at 0.3674 0.5060 0.0212
S ×4 at 0.4997 0.2113 0.1131
S ×4 at 0.0616 0.6377 0.6785
O ×4 at 0.6961 0.0747 0.4514
O ×4 at 0.5468 0.2915 0.2569
O ×4 at 0.4382 0.3288 0.9935
O ×4 at 0.3689 0.8706 0.8830
O ×4 at 0.6158 0.5931 0.4056
O ×4 at 0.1853 0.5258 0.7058
O ×4 at 0.0599 0.7557 0.5700
O ×4 at 0.0834 0.7175 0.8137
O ×4 at 0.0835 0.0528 0.8834
Volume 190.3 Å³ per formula unit, formation energy -2.044 eV/atom